La–O compounds (computed, ±0.7 kcal/mol per atom of the compound)

{"compound": "La2O3", "O per La": "1.50", "formation energy per La (kcal/mol)": "-214", "formation energy per O (kcal/mol)": "-143"}
{"compound": "LaO3", "O per La": "3.00", "formation energy per La (kcal/mol)": "-219", "formation energy per O (kcal/mol)": "-73"}

2 La2O3 + 3 O2 → 4 LaO3: -19 ± 7 kcal/mol, or -3 per O


Li–O compounds (±0.03 eV per atom of the compound)

compound,O per Li,formation energy per Li (eV),formation energy per O (eV)
Li2O,0.50,-3.11,-6.23
Li2O2,1.00,-3.26,-3.26

2 Li2O + O2 -> 2 Li2O2: -0.59 ± 0.16 eV, or -0.30 per O